# Relaxed crystal structures (calculated, ±0.03 eV/atom)

TlMgF3
Space group Pm-3m (No. 221), 5 atoms in the conventional cell
Cell: a = 4.061 Å
Mg ×1; neighbours 6 F at 2.03 Å
Tl ×1; neighbours 12 F at 2.87 Å
F ×3; neighbours 2 Mg at 2.03 Å, 4 Tl at 2.87 Å
Volume 67.0 Å³ per formula unit, formation energy -3.017 eV/atom

MgVF4
Space group P-1 (No. 2), 12 atoms in the conventional cell
Cell: a = 5.004 Å, b = 5.412 Å, c = 5.674 Å, α = 109.34 °, β = 108.12 °, γ = 91.48 °
Mg ×2; neighbours 6 F at 1.87–2.12 Å
V ×1; neighbours 6 F at 2.01–2.21 Å
V ×1; neighbours 6 F at 2.00–2.24 Å
F ×2; neighbours 2 Mg at 2.07–2.12 Å, 2 V at 2.21–2.24 Å
F ×2; neighbours 1 Mg at 1.87 Å, 1 V at 2.01 Å
F ×2; neighbours 2 Mg at 1.94–2.02 Å, 1 V at 2.00 Å
F ×2; neighbours 1 Mg at 1.96 Å, 2 V at 2.13 Å
Volume 68.2 Å³ per formula unit, formation energy -3.314 eV/atom

MgVF6
Space group P-1 (No. 2), 8 atoms in the conventional cell
Cell: a = 5.049 Å, b = 5.068 Å, c = 5.282 Å, α = 90.06 °, β = 118.40 °, γ = 119.63 °
Mg ×1; neighbours 6 F at 1.95–2.01 Å
V ×1; neighbours 6 F at 1.80–1.85 Å
F ×2; neighbours 1 V at 1.85 Å, 1 Mg at 1.95 Å
F ×2; neighbours 1 V at 1.85 Å, 1 Mg at 1.95 Å
F ×2; neighbours 1 V at 1.80 Å, 1 Mg at 2.01 Å
Volume 98.3 Å³ per formula unit, formation energy -3.280 eV/atom

Mn2F7
Space group P2_1/c (No. 14), 36 atoms in the conventional cell
Cell: a = 7.054 Å, b = 7.196 Å, c = 9.660 Å, β = 95.32 °
Mn ×4; neighbours 6 F at 1.72–2.14 Å
Mn ×4; neighbours 6 F at 1.70–1.90 Å
F ×4; neighbours 2 Mn at 1.84–2.08 Å
F ×4; neighbours 1 Mn at 1.72 Å
F ×4; neighbours 2 Mn at 1.89–1.93 Å
F ×4; neighbours 2 Mn at 1.77–2.14 Å
F ×4; neighbours 2 Mn at 1.82–1.99 Å
F ×4; neighbours 2 Mn at 1.86–1.90 Å
F ×4; neighbours 1 Mn at 1.70 Å
Volume 122.1 Å³ per formula unit, formation energy -2.400 eV/atom

MnF2
Space group P-42m (No. 111), 12 atoms in the conventional cell
Cell: a = 5.156 Å, c = 5.144 Å
Mn ×1; neighbours 8 F at 2.11–2.38 Å
Mn ×1; neighbours 8 F at 2.15–2.32 Å
Mn ×2; neighbours 8 F at 2.21–2.25 Å
F ×4; neighbours 4 Mn at 2.11–2.32 Å
F ×4; neighbours 4 Mn at 2.15–2.38 Å
Volume 34.2 Å³ per formula unit, formation energy -2.954 eV/atom

Mn3F8
Space group Cc (No. 9), 44 atoms in the conventional cell
Cell: a = 6.535 Å, b = 10.770 Å, c = 8.502 Å, β = 91.30 °
Mn ×4; neighbours 6 F at 1.81–2.10 Å
Mn ×4; neighbours 6 F at 1.84–2.27 Å
Mn ×4; neighbours 6 F at 2.07–2.24 Å
F ×4; neighbours 3 Mn at 1.91–2.27 Å
F ×4; neighbours 2 Mn at 1.84–2.07 Å
F ×4; neighbours 2 Mn at 1.84–2.10 Å
F ×4; neighbours 2 Mn at 1.84–2.10 Å
F ×4; neighbours 2 Mn at 1.81–2.11 Å
F ×4; neighbours 3 Mn at 1.91–2.24 Å
F ×4; neighbours 2 Mn at 1.84–2.07 Å
F ×4; neighbours 2 Mn at 1.83–2.14 Å
Volume 149.6 Å³ per formula unit, formation energy -2.691 eV/atom

# Relaxed crystal structures (±3 kJ/mol per atom)

MnF2
Space group P-42m (No. 111), 12 atoms in the conventional cell
Cell: a = 5.161 Å, c = 5.145 Å
Mn ×1 at 0.0000 0.0000 0.0000; neighbours 8 F at 2.11–2.38 Å
Mn ×1 at 0.5000 0.5000 0.0000; neighbours 8 F at 2.12–2.36 Å
Mn ×2 at 0.5000 0.0000 0.5000; neighbours 8 F at 2.22–2.24 Å
F ×4 at 0.7712 0.2288 0.7502; neighbours 4 Mn at 2.11–2.36 Å
F ×4 at 0.2719 0.2719 0.7445; neighbours 4 Mn at 2.12–2.38 Å
Volume 34.3 Å³ per formula unit, formation energy -855 kJ/mol

---

MnF4
Space group Cmce (No. 64), 20 atoms in the conventional cell
Cell: a = 5.248 Å, b = 9.563 Å, c = 4.525 Å
Mn ×4 at 0.5000 0.0000 0.5000; neighbours 6 F at 1.73–1.86 Å
F ×8 at 0.2500 0.5711 0.2500; neighbours 2 Mn at 1.86 Å
F ×8 at 0.0000 0.6557 0.6928; neighbours 1 Mn at 1.73 Å
Volume 56.8 Å³ per formula unit, formation energy -1074 kJ/mol

---

MnF3
Space group Pbam (No. 55), 8 atoms in the conventional cell
Cell: a = 5.261 Å, b = 5.451 Å, c = 3.789 Å
Mn ×2 at 0.5000 0.5000 0.5000; neighbours 6 F at 1.81–2.06 Å
F ×2 at 0.5000 0.5000 0.0000; neighbours 2 Mn at 1.89 Å
F ×4 at 0.2885 0.8174 0.5000; neighbours 2 Mn at 1.81–2.06 Å
Volume 54.3 Å³ per formula unit, formation energy -1040 kJ/mol

---

Mn2F7
Space group P2_1 (No. 4), 36 atoms in the conventional cell
Cell: a = 7.167 Å, b = 4.979 Å, c = 12.862 Å, β = 97.51 °
Mn ×2 at 0.5284 0.2534 0.1095; neighbours 6 F at 1.80–2.07 Å
Mn ×2 at 0.5786 0.7713 0.3212; neighbours 6 F at 1.69–1.96 Å
Mn ×2 at 0.9223 0.2716 0.6792; neighbours 6 F at 1.69–1.96 Å
Mn ×2 at 0.9753 0.7525 0.8904; neighbours 6 F at 1.81–2.08 Å
F ×2 at 0.5071 0.4557 0.8106; neighbours 2 Mn at 1.84–1.96 Å
F ×2 at 0.5437 0.0617 0.3863; neighbours 1 Mn at 1.71 Å
F ×2 at 0.6723 0.1633 0.6804; neighbours 2 Mn at 1.87 Å
F ×2 at 0.7229 0.8622 0.8872; neighbours 2 Mn at 1.89 Å
F ×2 at 0.6502 0.5902 0.4303; neighbours 1 Mn at 1.69 Å
F ×2 at 0.5619 0.5329 0.0245; neighbours 2 Mn at 1.80–2.07 Å
F ×2 at 0.6107 0.4760 0.2364; neighbours 2 Mn at 1.86–2.00 Å
F ×2 at 0.9023 0.4502 0.8128; neighbours 2 Mn at 1.84–1.96 Å
F ×2 at 0.8563 0.5668 0.6184; neighbours 1 Mn at 1.70 Å
F ×2 at 0.7745 0.1296 0.1009; neighbours 2 Mn at 1.88 Å
F ×2 at 0.8243 0.8783 0.3051; neighbours 2 Mn at 1.88 Å
F ×2 at 0.9398 0.0986 0.5674; neighbours 1 Mn at 1.69 Å
F ×2 at 0.9949 0.9722 0.7616; neighbours 2 Mn at 1.86–2.01 Å
F ×2 at 0.0492 0.0345 0.9740; neighbours 2 Mn at 1.81–2.08 Å
Volume 113.8 Å³ per formula unit, formation energy -2138 kJ/mol